Relaxed crystal structure (calculated, from a machine-learned potential, ±0.7 kcal/mol per atom)

### BaPbO3
Space group Pm-3m (No. 221), 5 atoms in the conventional cell
Cell: a = 4.248 Å
Ba ×1 at 0.0000 0.0000 0.0000; neighbours 12 O at 3.00 Å
Pb ×1 at 0.5000 0.5000 0.5000; neighbours 6 O at 2.12 Å
O ×3 at 0.5000 0.0000 0.5000; neighbours 2 Pb at 2.12 Å, 4 Ba at 3.00 Å
Volume 76.7 Å³ per formula unit, formation energy -224 kcal/mol